Crystal structures (calculated, from a machine-learned potential, ±0.05 eV/atom)

MgCo2FeO6
Space group C2/m (No. 12), 20 atoms in the conventional cell
Cell: a = 12.217 Å, b = 2.861 Å, c = 5.919 Å, β = 104.18 °
Mg ×2; neighbours 6 O at 2.04–2.08 Å
Fe ×2; neighbours 6 O at 1.96–2.04 Å
Co ×4; neighbours 6 O at 1.86–1.94 Å
O ×4; neighbours 2 Co at 1.86 Å, 1 Fe at 1.96 Å
O ×4; neighbours 1 Co at 1.94 Å, 2 Fe at 2.04 Å, 2 Mg at 2.08 Å
O ×4; neighbours 3 Co at 1.87–1.92 Å, 1 Mg at 2.04 Å
Volume 100.3 Å³ per formula unit, formation energy -1.584 eV/atom

Zr2Ni3P3
Space group Pnma (No. 62), 32 atoms in the conventional cell
Cell: a = 12.299 Å, b = 3.610 Å, c = 9.995 Å
Zr ×4; neighbours 6 P at 2.71–2.84 Å, 9 Ni at 2.91–3.23 Å, 4 Zr at 3.61–3.71 Å
Zr ×4; neighbours 6 P at 2.60–2.70 Å, 5 Ni at 2.75–3.03 Å, 6 Zr at 3.61–3.72 Å
Ni ×4; neighbours 4 P at 2.24–2.34 Å, 3 Ni at 2.48–2.59 Å, 5 Zr at 2.90–3.10 Å
Ni ×4; neighbours 4 P at 2.19–2.26 Å, 2 Ni at 2.48 Å, 4 Zr at 2.75–2.91 Å
Ni ×4; neighbours 4 P at 2.24–2.32 Å, 3 Ni at 2.59–2.65 Å, 5 Zr at 2.98–3.23 Å
P ×4; neighbours 2 Ni at 2.19–2.24 Å, 5 Zr at 2.60–2.71 Å
P ×4; neighbours 6 Ni at 2.23–2.33 Å, 3 Zr at 2.65–2.84 Å
P ×4; neighbours 4 Ni at 2.26–2.34 Å, 4 Zr at 2.67–2.73 Å
Volume 111.0 Å³ per formula unit, formation energy -1.135 eV/atom

Li3MnFe4O8
Space group P-1 (No. 2), 16 atoms in the conventional cell
Cell: a = 5.838 Å, b = 5.868 Å, c = 5.932 Å, α = 119.37 °, β = 119.10 °, γ = 90.52 °
Li ×1; neighbours 6 O at 2.08–2.22 Å
Li ×1; neighbours 6 O at 2.06–2.21 Å
Li ×1; neighbours 6 O at 2.10–2.21 Å
Mn ×1; neighbours 6 O at 1.95–2.21 Å
Fe ×1; neighbours 6 O at 2.05–2.12 Å
Fe ×1; neighbours 6 O at 2.03–2.16 Å
Fe ×1; neighbours 6 O at 2.03–2.06 Å
Fe ×1; neighbours 6 O at 2.03–2.06 Å
O ×2; neighbours 1 Mn at 1.95 Å, 2 Fe at 2.03–2.06 Å, 3 Li at 2.10–2.22 Å
O ×2; neighbours 3 Fe at 2.03–2.09 Å, 2 Li at 2.06–2.13 Å, 1 Mn at 2.21 Å
O ×2; neighbours 1 Mn at 1.96 Å, 3 Fe at 2.05–2.16 Å, 2 Li at 2.12–2.16 Å
O ×2; neighbours 4 Fe at 2.04–2.11 Å, 2 Li at 2.08–2.21 Å
Volume 146.3 Å³ per formula unit, formation energy -1.880 eV/atom

Mg10Fe9O24
Space group P1 (No. 1), 43 atoms in the conventional cell
Cell: a = 5.876 Å, b = 5.970 Å, c = 14.444 Å, α = 91.20 °, β = 90.45 °, γ = 119.01 °
Mg ×1; neighbours 6 O at 2.01–2.08 Å
Mg ×1; neighbours 6 O at 2.04–2.09 Å
Mg ×1; neighbours 4 O at 1.92–2.00 Å
Mg ×1; neighbours 6 O at 1.95–2.19 Å
Mg ×1; neighbours 6 O at 2.02–2.08 Å
Mg ×1; neighbours 6 O at 2.01–2.18 Å
Mg ×1; neighbours 4 O at 1.82–2.05 Å
Mg ×1; neighbours 6 O at 1.92–2.17 Å
Mg ×1; neighbours 6 O at 1.98–2.18 Å
Mg ×1; neighbours 6 O at 1.98–2.19 Å
Fe ×1; neighbours 4 O at 1.86–1.90 Å
Fe ×1; neighbours 4 O at 1.86–1.95 Å
Fe ×1; neighbours 6 O at 1.91–2.08 Å
Fe ×1; neighbours 4 O at 1.88–1.92 Å
Fe ×1; neighbours 6 O at 1.97–2.15 Å
Fe ×1; neighbours 6 O at 1.81–2.12 Å
Fe ×1; neighbours 4 O at 1.78–2.01 Å
Fe ×1; neighbours 6 O at 1.88–2.28 Å
Fe ×1; neighbours 6 O at 1.97–2.19 Å
O ×1; neighbours 2 Fe at 1.86–2.02 Å, 2 Mg at 2.07 Å
O ×1; neighbours 3 Fe at 1.95–2.08 Å, 1 Mg at 2.08 Å
O ×1; neighbours 3 Fe at 1.90–2.12 Å, 1 Mg at 2.07 Å
O ×1; neighbours 2 Fe at 1.89–1.95 Å, 2 Mg at 2.08 Å
O ×1; neighbours 2 Fe at 1.88–2.02 Å, 2 Mg at 2.07 Å
O ×1; neighbours 1 Fe at 1.81 Å, 3 Mg at 2.00–2.06 Å
O ×1; neighbours 3 Fe at 1.92–2.05 Å, 1 Mg at 2.08 Å
O ×1; neighbours 2 Fe at 1.90–2.04 Å, 2 Mg at 2.00–2.06 Å
O ×1; neighbours 3 Fe at 2.01–2.28 Å, 2 Mg at 2.05–2.19 Å
O ×1; neighbours 3 Fe at 1.89–2.08 Å, 1 Mg at 2.07 Å
O ×1; neighbours 2 Fe at 1.90–1.95 Å, 2 Mg at 2.01–2.08 Å
O ×1; neighbours 1 Fe at 1.91 Å, 3 Mg at 1.92–2.02 Å
O ×1; neighbours 2 Fe at 1.93–2.16 Å, 3 Mg at 2.17 Å
O ×1; neighbours 3 Mg at 1.82–1.95 Å, 1 Fe at 1.88 Å
O ×1; neighbours 2 Fe at 1.93–2.19 Å, 3 Mg at 2.16–2.19 Å
O ×1; neighbours 3 Mg at 2.04–2.11 Å, 2 Fe at 2.09–2.15 Å
O ×1; neighbours 2 Fe at 1.88–2.01 Å, 2 Mg at 2.06 Å
O ×1; neighbours 2 Fe at 1.96 Å, 2 Mg at 1.97–2.04 Å
O ×1; neighbours 4 Mg at 2.02–2.13 Å, 1 Fe at 2.07 Å
O ×1; neighbours 1 Fe at 1.78 Å, 3 Mg at 1.93–1.98 Å
O ×1; neighbours 1 Fe at 1.86 Å, 3 Mg at 1.99–2.04 Å
O ×1; neighbours 2 Fe at 1.90–1.98 Å, 2 Mg at 2.07 Å
O ×1; neighbours 4 Mg at 2.01–2.15 Å, 1 Fe at 2.02 Å
O ×1; neighbours 2 Fe at 1.89–1.97 Å, 2 Mg at 2.06–2.09 Å
Volume 442.9 Å³ per formula unit, formation energy -2.266 eV/atom

MgNb4O10
Space group P1 (No. 1), 15 atoms in the conventional cell
Cell: a = 5.014 Å, b = 5.580 Å, c = 6.878 Å, α = 103.24 °, β = 110.46 °, γ = 90.20 °
Mg ×1; neighbours 6 O at 1.97–2.45 Å
Nb ×1; neighbours 6 O at 1.82–2.29 Å
Nb ×1; neighbours 6 O at 1.91–2.18 Å, 1 Nb at 2.70 Å
Nb ×1; neighbours 6 O at 1.86–2.21 Å
Nb ×1; neighbours 6 O at 1.93–2.11 Å, 1 Nb at 2.70 Å
O ×1; neighbours 3 Nb at 1.91–2.29 Å, 1 Mg at 2.45 Å
O ×1; neighbours 3 Nb at 2.00–2.11 Å
O ×1; neighbours 3 Nb at 1.93–2.23 Å
O ×1; neighbours 3 Nb at 2.03–2.08 Å
O ×1; neighbours 2 Nb at 1.86–2.11 Å, 1 Mg at 2.16 Å
O ×1; neighbours 2 Nb at 1.88–2.18 Å, 1 Mg at 1.97 Å
O ×1; neighbours 2 Nb at 1.91–2.04 Å, 1 Mg at 2.05 Å
O ×1; neighbours 2 Nb at 1.82–2.06 Å
O ×1; neighbours 2 Nb at 1.93–2.04 Å, 1 Mg at 1.97 Å
O ×1; neighbours 2 Nb at 1.88–2.09 Å, 1 Mg at 1.99 Å
Volume 174.8 Å³ per formula unit, formation energy -2.808 eV/atom

ZrRh2In
Space group Fm-3m (No. 225), 16 atoms in the conventional cell
Cell: a = 6.415 Å
Zr ×4; neighbours 8 Rh at 2.78 Å, 6 In at 3.21 Å
In ×4; neighbours 8 Rh at 2.78 Å, 6 Zr at 3.21 Å
Rh ×8; neighbours 4 Zr at 2.78 Å, 4 In at 2.78 Å, 6 Rh at 3.21 Å
Volume 66.0 Å³ per formula unit, formation energy -0.849 eV/atom
Same arrangement of atoms: VRu2Ga, V2MoW, VRe2Al, V2CrTc

LiBa2Mn2P4O14
Space group P1 (No. 1), 23 atoms in the conventional cell
Cell: a = 5.171 Å, b = 7.572 Å, c = 8.635 Å, α = 69.79 °, β = 85.74 °, γ = 86.34 °
Ba ×1; neighbours 10 O at 2.72–3.13 Å
Ba ×1; neighbours 10 O at 2.67–3.22 Å
Li ×1; neighbours 4 O at 1.90–2.06 Å
Mn ×1; neighbours 5 O at 2.12–2.36 Å
Mn ×1; neighbours 5 O at 2.12–2.36 Å
P ×1; neighbours 4 O at 1.50–1.63 Å
P ×1; neighbours 4 O at 1.50–1.62 Å
P ×1; neighbours 4 O at 1.49–1.64 Å
P ×1; neighbours 4 O at 1.51–1.60 Å
O ×1; neighbours 1 P at 1.53 Å, 1 Li at 1.90 Å, 1 Mn at 2.31 Å, 1 Ba at 2.99 Å
O ×1; neighbours 1 P at 1.52 Å, 1 Mn at 2.12 Å, 1 Ba at 2.76 Å
O ×1; neighbours 1 P at 1.49 Å, 2 Ba at 2.67–3.07 Å
O ×1; neighbours 1 P at 1.51 Å, 1 Li at 1.94 Å, 2 Ba at 2.72–3.20 Å
O ×1; neighbours 1 P at 1.54 Å, 2 Mn at 2.16–2.36 Å, 1 Ba at 2.90 Å
O ×1; neighbours 1 P at 1.54 Å, 2 Mn at 2.16–2.36 Å, 1 Ba at 2.76 Å
O ×1; neighbours 2 P at 1.63 Å, 1 Li at 2.06 Å
O ×1; neighbours 2 P at 1.60–1.62 Å
O ×1; neighbours 1 P at 1.52 Å, 1 Mn at 2.17 Å, 2 Ba at 2.87–2.96 Å
O ×1; neighbours 1 P at 1.50 Å, 1 Mn at 2.21 Å, 2 Ba at 2.80–3.13 Å
O ×1; neighbours 1 P at 1.52 Å, 1 Mn at 2.12 Å, 2 Ba at 2.96–3.08 Å
O ×1; neighbours 1 P at 1.51 Å, 1 Mn at 2.12 Å, 2 Ba at 2.85–3.22 Å
O ×1; neighbours 1 P at 1.50 Å, 2 Ba at 2.70–2.75 Å
O ×1; neighbours 1 P at 1.52 Å, 1 Li at 1.93 Å, 2 Ba at 2.80–2.85 Å
Volume 316.1 Å³ per formula unit, formation energy -2.698 eV/atom

DyAuCd
Space group P-62m (No. 189), 9 atoms in the conventional cell
Cell: a = 7.688 Å, c = 3.857 Å
Dy ×3; neighbours 5 Au at 3.03–3.10 Å, 6 Cd at 3.22–3.34 Å, 6 Dy at 3.86–4.06 Å
Cd ×3; neighbours 4 Au at 2.79–2.87 Å, 6 Dy at 3.22–3.34 Å, 2 Cd at 3.50 Å
Au ×2; neighbours 3 Cd at 2.87 Å, 6 Dy at 3.03 Å
Au ×1; neighbours 6 Cd at 2.79 Å, 3 Dy at 3.10 Å
Volume 65.8 Å³ per formula unit, formation energy -0.680 eV/atom
Same arrangement of atoms: TmPtSn, TbIrSn, TmPdSn, CaPdPb